Crystal structure (computed, from a machine-learned potential, ±0.7 kcal/mol per atom)

Li2MnSiO4
Space group Pnma (No. 62), 32 atoms in the conventional cell
Cell: a = 10.742 Å, b = 6.327 Å, c = 4.978 Å
Li ×8 at 0.3325 0.4978 0.2079
Mn ×4 at 0.4199 0.7500 0.7892
Si ×4 at 0.0904 0.7500 0.1947
O ×8 at 0.1614 0.5399 0.3070
O ×4 at 0.0952 0.7500 0.8663
O ×4 at 0.4438 0.7500 0.2157
Volume 84.6 Å³ per formula unit, formation energy -494 kcal/mol